Relaxed crystal structures (calculated, machine-learned potential, ±0.05 eV per atom)

Sm2PdSi3
Space group Imm2 (No. 44), 12 atoms in the conventional cell
Cell: a = 3.952 Å, b = 4.195 Å, c = 14.268 Å
Sm ×2 at 0.5000 0.0000 0.3704; neighbours 10 Si at 3.07–3.16 Å, 2 Pd at 3.12 Å, 8 Sm at 3.95–4.25 Å
Sm ×2 at 0.0000 0.0000 0.1292; neighbours 8 Si at 3.08–3.17 Å, 4 Pd at 3.15 Å, 8 Sm at 3.95–4.25 Å
Si ×2 at 0.0000 0.5000 0.2959; neighbours 3 Si at 2.34–2.36 Å, 6 Sm at 3.07–3.17 Å
Si ×2 at 0.0000 0.5000 0.4598; neighbours 1 Si at 2.34 Å, 2 Pd at 2.39 Å, 6 Sm at 3.12–3.15 Å
Si ×2 at 0.5000 0.5000 0.2050; neighbours 1 Pd at 2.36 Å, 2 Si at 2.36 Å, 6 Sm at 3.08–3.16 Å
Pd ×2 at 0.5000 0.5000 0.0399; neighbours 3 Si at 2.36–2.39 Å, 6 Sm at 3.12–3.15 Å
Volume 118.3 Å³ per formula unit, formation energy -5.49 eV per formula unit

SmPdSi
Space group P-6m2 (No. 187), 3 atoms in the conventional cell
Cell: a = 4.297 Å, c = 3.709 Å
Sm ×1 at 0.3333 0.6667 0.5000; neighbours 6 Pd at 3.10 Å, 6 Si at 3.10 Å, 8 Sm at 3.71–4.30 Å
Si ×1 at 0.0000 0.0000 0.0000; neighbours 3 Pd at 2.48 Å, 6 Sm at 3.10 Å
Pd ×1 at 0.6667 0.3333 0.0000; neighbours 3 Si at 2.48 Å, 6 Sm at 3.10 Å
Volume 59.3 Å³ per formula unit, formation energy -2.88 eV per formula unit

Pd5SiSn
Space group P4/mmm (No. 123), 7 atoms in the conventional cell
Cell: a = 3.935 Å, c = 6.883 Å
Si ×1 at 0.5000 0.5000 0.5000; neighbours 8 Pd at 2.42 Å
Sn ×1 at 0.0000 0.0000 0.0000; neighbours 12 Pd at 2.78–2.83 Å
Pd ×1 at 0.5000 0.5000 0.0000; neighbours 4 Sn at 2.78 Å, 8 Pd at 2.83 Å
Pd ×4 at 0.0000 0.5000 0.7050; neighbours 2 Si at 2.42 Å, 7 Pd at 2.78–2.83 Å, 2 Sn at 2.83 Å
Volume 106.6 Å³ per formula unit, formation energy -4.59 eV per formula unit

SrPd6Si6
Space group Ibam (No. 72), 52 atoms in the conventional cell
Cell: a = 8.016 Å, b = 8.217 Å, c = 12.187 Å
Sr ×4 at 0.0000 0.5000 0.7500; neighbours 12 Pd at 3.23–3.40 Å, 12 Si at 3.39–3.65 Å
Si ×16 at 0.8375 0.1548 0.8818; neighbours 6 Pd at 2.42–2.94 Å, 1 Si at 2.49 Å, 2 Sr at 3.39–3.51 Å
Si ×8 at 0.4361 0.2357 0.5000; neighbours 5 Pd at 2.41–2.77 Å, 2 Si at 2.49 Å, 2 Sr at 3.65 Å
Pd ×16 at 0.3602 0.6428 0.8186; neighbours 5 Si at 2.42–2.57 Å, 5 Pd at 2.77–3.24 Å, 2 Sr at 3.23–3.25 Å
Pd ×8 at 0.6838 0.0336 0.5000; neighbours 7 Si at 2.41–2.94 Å, 3 Pd at 2.77–3.00 Å, 2 Sr at 3.40 Å
Volume 200.7 Å³ per formula unit, formation energy -8.11 eV per formula unit

SrPd2Si2
Space group I4/mmm (No. 139), 10 atoms in the conventional cell
Cell: a = 4.276 Å, c = 9.929 Å
Sr ×2 at 0.5000 0.5000 0.5000; neighbours 10 Si at 3.27–3.71 Å, 8 Pd at 3.28 Å, 4 Sr at 4.28 Å
Si ×4 at 0.0000 0.0000 0.3739; neighbours 4 Pd at 2.47 Å, 1 Si at 2.50 Å, 5 Sr at 3.27–3.71 Å
Pd ×4 at 0.5000 0.0000 0.2500; neighbours 4 Si at 2.47 Å, 4 Pd at 3.02 Å, 4 Sr at 3.28 Å
Volume 90.8 Å³ per formula unit, formation energy -3.66 eV per formula unit

TbPd2Si2
Space group I4/mmm (No. 139), 10 atoms in the conventional cell
Cell: a = 4.103 Å, c = 9.923 Å
Tb ×2 at 0.5000 0.5000 0.5000; neighbours 10 Si at 3.12–3.80 Å, 8 Pd at 3.22 Å, 4 Tb at 4.10 Å
Si ×4 at 0.0000 0.0000 0.3831; neighbours 1 Si at 2.32 Å, 4 Pd at 2.44 Å, 5 Tb at 3.12–3.80 Å
Pd ×4 at 0.5000 0.0000 0.2500; neighbours 4 Si at 2.44 Å, 4 Pd at 2.90 Å, 4 Tb at 3.22 Å
Volume 83.5 Å³ per formula unit, formation energy -4.89 eV per formula unit